# Relaxed crystal structures (calculated, machine-learned potential, ±0.7 kcal/mol per atom)

FeP4O12
Space group C2/c (No. 15), 68 atoms in the conventional cell
Cell: a = 15.333 Å, b = 7.357 Å, c = 9.368 Å, β = 125.81 °
Fe ×4; neighbours 6 O at 1.97–2.02 Å
P ×8; neighbours 4 O at 1.48–1.58 Å
P ×8; neighbours 4 O at 1.48–1.59 Å
O ×8; neighbours 1 P at 1.48 Å, 1 Fe at 2.02 Å
O ×8; neighbours 1 P at 1.48 Å, 1 Fe at 1.97 Å
O ×8; neighbours 1 P at 1.48 Å, 1 Fe at 1.98 Å
O ×8; neighbours 1 P at 1.52 Å
O ×8; neighbours 2 P at 1.57 Å
O ×8; neighbours 2 P at 1.58 Å
Volume 214.3 Å³ per formula unit, formation energy -838 kcal/mol

FeP2O7
Space group P2_1/c (No. 14), 40 atoms in the conventional cell
Cell: a = 8.044 Å, b = 5.143 Å, c = 13.446 Å, β = 110.08 °
Fe ×4; neighbours 6 O at 1.91–2.14 Å
P ×4; neighbours 4 O at 1.48–1.56 Å
P ×4; neighbours 4 O at 1.50–1.61 Å
O ×4; neighbours 2 P at 1.56–1.61 Å
O ×4; neighbours 1 P at 1.54 Å, 1 Fe at 2.14 Å
O ×4; neighbours 1 P at 1.48 Å, 1 Fe at 2.00 Å
O ×4; neighbours 1 P at 1.51 Å, 1 Fe at 1.91 Å
O ×4; neighbours 1 P at 1.51 Å, 1 Fe at 1.91 Å
O ×4; neighbours 1 P at 1.50 Å, 1 Fe at 1.93 Å
O ×4; neighbours 1 P at 1.53 Å, 1 Fe at 2.11 Å
Volume 130.6 Å³ per formula unit, formation energy -463 kcal/mol

FePO4
Space group I-4 (No. 82), 12 atoms in the conventional cell
Cell: a = 5.064 Å, c = 7.599 Å
Fe ×2; neighbours 4 O at 1.85 Å
P ×2; neighbours 4 O at 1.53 Å
O ×8; neighbours 1 P at 1.53 Å, 1 Fe at 1.85 Å
Volume 97.4 Å³ per formula unit, formation energy -300 kcal/mol

FeP4O12
Space group C2/c (No. 15), 68 atoms in the conventional cell
Cell: a = 9.154 Å, b = 12.971 Å, c = 7.480 Å, β = 110.78 °
Fe ×4; neighbours 6 O at 1.81–2.07 Å
P ×8; neighbours 4 O at 1.44–1.60 Å
P ×8; neighbours 4 O at 1.48–1.59 Å
O ×8; neighbours 1 P at 1.44 Å
O ×4; neighbours 2 P at 1.59 Å
O ×8; neighbours 1 P at 1.57 Å, 1 Fe at 1.81 Å
O ×8; neighbours 1 P at 1.48 Å, 1 Fe at 2.07 Å
O ×8; neighbours 2 P at 1.57–1.60 Å
O ×8; neighbours 1 P at 1.51 Å, 1 Fe at 1.88 Å
O ×4; neighbours 2 P at 1.59 Å
Volume 207.6 Å³ per formula unit, formation energy -824 kcal/mol